## Isostructural LYbRh2, L = La, Pr, Nd, Pm and Tm, Fm-3m (No. 225) (computed, from a machine-learned potential, ±0.05 eV/atom)

compound,a (Å),L–Rh distance (Å),energy of formation (eV/atom)
LaYbRh2,6.914,2.99,-0.541
PrYbRh2,6.841,2.96,-0.622
NdYbRh2,6.821,2.95,-0.635
PmYbRh2,6.797,2.94,-0.656
TmYbRh2,6.679,2.89,-0.777

## Isostructural Li12Fe3TC4P4O28, T = V, Mn, Co and Ni, Pm (No. 6) (±0.03 eV per atom)

| compound | a (Å) | b (Å) | c (Å) | β (°) | volume per formula unit (Å³) | T–O distance (Å) | energy of formation (eV per formula unit) |
| --- | --- | --- | --- | --- | --- | --- | --- |
| Li12Fe3VC4P4O28 | 8.420 | 6.370 | 9.811 | 96.7 | 522.6 | 2.03 | -117.01 |
| Li12Fe3MnC4P4O28 | 8.457 | 6.354 | 9.831 | 96.8 | 524.6 | 2.04 | -117.07 |
| Li12Fe3CoC4P4O28 | 8.418 | 6.326 | 9.827 | 96.7 | 519.7 | 2.00 | -115.37 |
| Li12Fe3NiC4P4O28 | 8.396 | 6.323 | 9.816 | 96.5 | 517.7 | 1.99 | -115.31 |